# Relaxed crystal structures (computed, from a machine-learned potential, ±5 kJ/mol per atom)

ErCoB4
Space group Pbam (No. 55), 24 atoms in the conventional cell
Cell: a = 5.857 Å, b = 11.343 Å, c = 3.340 Å
Er ×4 at 0.8720 0.1499 0.0000; neighbours 14 B at 2.55–2.68 Å, 4 Co at 2.96–3.05 Å, 5 Er at 3.34–3.72 Å
Co ×4 at 0.8651 0.4106 0.0000; neighbours 10 B at 2.17–2.28 Å, 3 Co at 2.57–3.34 Å, 4 Er at 2.96–3.05 Å
B ×4 at 0.6120 0.0465 0.5000; neighbours 3 B at 1.68–1.72 Å, 4 Co at 2.26–2.28 Å, 2 Er at 2.55 Å
B ×4 at 0.6381 0.4676 0.5000; neighbours 3 B at 1.72–1.79 Å, 2 Co at 2.23 Å, 4 Er at 2.64 Å
B ×4 at 0.5224 0.1912 0.5000; neighbours 3 B at 1.72–1.80 Å, 2 Co at 2.23 Å, 4 Er at 2.61–2.68 Å
B ×4 at 0.7155 0.3153 0.5000; neighbours 3 B at 1.79–1.80 Å, 2 Co at 2.17 Å, 4 Er at 2.64–2.67 Å
Volume 55.5 Å³ per formula unit, formation energy -377 kJ/mol

---

Er2Co7B3
Space group P6/mmm (No. 191), 24 atoms in the conventional cell
Cell: a = 5.005 Å, c = 12.710 Å
Er ×1 at 0.0000 0.0000 0.0000; neighbours 18 Co at 2.89–3.18 Å, 2 Er at 3.32 Å
Er ×1 at 0.0000 0.0000 0.5000; neighbours 6 B at 2.89 Å, 12 Co at 2.90 Å, 2 Er at 3.03 Å
Er ×2 at 0.0000 0.0000 0.7388; neighbours 12 Co at 2.85–2.95 Å, 6 B at 2.89 Å, 2 Er at 3.03–3.32 Å
Co ×2 at 0.3333 0.6667 0.0000; neighbours 9 Co at 2.44–2.89 Å, 3 Er at 2.89 Å
Co ×6 at 0.5000 0.0000 0.8455; neighbours 2 B at 2.05 Å, 7 Co at 2.44–2.92 Å, 4 Er at 2.85–3.18 Å
Co ×6 at 0.5000 0.0000 0.6156; neighbours 4 B at 2.06 Å, 6 Co at 2.50–2.94 Å, 4 Er at 2.90–2.95 Å
B ×2 at 0.3333 0.6667 0.5000; neighbours 6 Co at 2.06 Å, 3 Er at 2.89 Å
B ×4 at 0.3333 0.6667 0.7313; neighbours 6 Co at 2.05 Å, 3 Er at 2.89 Å
Volume 137.9 Å³ per formula unit, formation energy -442 kJ/mol
Same arrangement of atoms: Sm2Co7B3, Y2Co7B3, Pr2Co7B3, Tb2Co7B3

---

Er4Co3B6
Space group R-3m (No. 166), 39 atoms in the conventional cell
Cell: a = 5.268 Å, c = 21.713 Å
Er ×6 at 0.0000 0.0000 0.7452; neighbours 6 B at 2.60 Å, 7 Er at 3.04–4.57 Å, 7 Co at 3.12–3.49 Å
Er ×6 at 0.6667 0.3333 0.9224; neighbours 6 B at 2.61 Å, 8 Er at 3.04–4.54 Å, 6 Co at 3.13–3.48 Å
Co ×3 at 0.0000 0.0000 0.0000; neighbours 2 Co at 2.41 Å, 12 Er at 3.48 Å
Co ×6 at 0.0000 0.0000 0.8888; neighbours 6 B at 2.13 Å, 1 Co at 2.41 Å, 7 Er at 3.12 Å
B ×18 at 0.9983 0.3333 0.8333; neighbours 3 B at 1.75–1.77 Å, 2 Co at 2.13 Å, 4 Er at 2.60 Å
Volume 174.0 Å³ per formula unit, formation energy -545 kJ/mol
Same arrangement of atoms: Dy4Co3B6, Y4Fe3B6, Gd4Co3B6, Pr4Co3B6